# Relaxed crystal structures (calculated, machine-learned potential, ±0.05 eV per atom)

MgTi3
Space group Pm-3m (No. 221), 4 atoms in the conventional cell
Cell: a = 4.167 Å
Mg ×1 at 0.5000 0.5000 0.5000; neighbours 12 Ti at 2.95 Å
Ti ×3 at 0.0000 0.0000 0.5000; neighbours 4 Mg at 2.95 Å, 8 Ti at 2.95 Å
Volume 72.4 Å³ per formula unit, formation energy 0.66 eV per formula unit
Same arrangement of atoms: MnZn3, Pu3Sn, Zr3In, CrRe3

MgTi2
Space group I4/mmm (No. 139), 6 atoms in the conventional cell
Cell: a = 2.865 Å, c = 13.800 Å
Mg ×2 at 0.0000 0.0000 0.0000; neighbours 4 Mg at 2.87 Å, 8 Ti at 3.19 Å
Ti ×4 at 0.0000 0.0000 0.3212; neighbours 8 Ti at 2.82–2.87 Å, 4 Mg at 3.19 Å
Volume 56.6 Å³ per formula unit, formation energy 0.12 eV per formula unit

Mg4Ti3
Space group P6_3/m (No. 176), 14 atoms in the conventional cell
Cell: a = 8.160 Å, c = 4.884 Å
Mg ×6 at 0.5392 0.9130 0.2500; neighbours 5 Ti at 3.00–3.29 Å, 7 Mg at 3.05–3.23 Å
Mg ×2 at 0.6667 0.3333 0.2500; neighbours 9 Mg at 3.05–3.07 Å, 3 Ti at 3.24 Å
Ti ×6 at 0.7848 0.9597 0.7500; neighbours 6 Ti at 2.80–2.93 Å, 6 Mg at 3.00–3.29 Å
Volume 140.8 Å³ per formula unit, formation energy 0.98 eV per formula unit